## Relaxed crystal structures (computed, ±0.7 kcal/mol per atom)

MgSm4Tm4O12
Space group P1 (No. 1), 21 atoms in the conventional cell
Cell: a = 5.765 Å, b = 6.152 Å, c = 8.725 Å, α = 84.23 °, β = 84.18 °, γ = 85.66 °
Sm ×1 at 0.9810 0.0003 0.1953; neighbours 5 O at 2.28–2.49 Å
Sm ×1 at 0.4754 0.4342 0.7287; neighbours 7 O at 2.35–2.85 Å
Sm ×1 at 0.5469 0.6250 0.3034; neighbours 7 O at 2.27–2.50 Å
Sm ×1 at 0.0065 0.9150 0.7024; neighbours 6 O at 2.29–2.88 Å
Tm ×1 at 0.4724 0.9106 0.9477; neighbours 5 O at 2.11–2.59 Å
Tm ×1 at 0.5057 0.0524 0.4849; neighbours 6 O at 2.16–2.44 Å
Tm ×1 at 0.9407 0.4828 0.9745; neighbours 6 O at 2.19–3.07 Å
Tm ×1 at 0.0140 0.4996 0.4920; neighbours 6 O at 2.15–2.34 Å
Mg ×1 at 0.4152 0.2827 0.1266; neighbours 4 O at 1.98–2.05 Å
O ×1 at 0.6162 0.0369 0.7277; neighbours 2 Tm at 2.11–2.26 Å, 2 Sm at 2.31–2.52 Å
O ×1 at 0.1989 0.2161 0.5977; neighbours 2 Tm at 2.15 Å, 2 Sm at 2.29–2.58 Å
O ×1 at 0.2041 0.1952 0.9707; neighbours 1 Mg at 2.05 Å, 2 Tm at 2.24 Å, 2 Sm at 2.49–2.85 Å
O ×1 at 0.6733 0.3645 0.4884; neighbours 2 Tm at 2.19–2.22 Å, 2 Sm at 2.29–2.35 Å
O ×1 at 0.7388 0.3103 0.1767; neighbours 1 Mg at 1.98 Å, 1 Tm at 2.23 Å, 2 Sm at 2.28–2.46 Å
O ×1 at 0.2144 0.4779 0.2587; neighbours 1 Mg at 1.98 Å, 2 Tm at 2.25–3.07 Å, 1 Sm at 2.27 Å
O ×1 at 0.8458 0.5700 0.7378; neighbours 2 Tm at 2.19–2.33 Å, 2 Sm at 2.36 Å
O ×1 at 0.2310 0.7015 0.8816; neighbours 2 Tm at 2.12–2.26 Å, 2 Sm at 2.36–2.49 Å
O ×1 at 0.3011 0.7245 0.5416; neighbours 2 Tm at 2.34–2.40 Å, 3 Sm at 2.40–2.52 Å
O ×1 at 0.7741 0.7803 0.0684; neighbours 2 Tm at 2.18 Å, 2 Sm at 2.30–2.47 Å
O ×1 at 0.8183 0.8326 0.4219; neighbours 2 Tm at 2.23–2.32 Å, 3 Sm at 2.28–2.88 Å
O ×1 at 0.3803 0.9834 0.2359; neighbours 1 Mg at 2.00 Å, 2 Sm at 2.36–2.38 Å, 2 Tm at 2.44–2.59 Å
Volume 305.7 Å³ per formula unit, formation energy -1680 kcal/mol

---

MgSm4V4O12
Space group P1 (No. 1), 21 atoms in the conventional cell
Cell: a = 5.638 Å, b = 5.895 Å, c = 7.588 Å, α = 88.91 °, β = 89.13 °, γ = 85.16 °
Sm ×1 at 0.4120 0.0454 0.7531; neighbours 10 O at 2.34–3.30 Å
Sm ×1 at 0.5556 0.9788 0.2526; neighbours 9 O at 2.43–3.22 Å
Sm ×1 at 0.0613 0.4736 0.2561; neighbours 8 O at 2.29–3.09 Å
Sm ×1 at 0.1610 0.5956 0.7572; neighbours 8 O at 2.18–3.21 Å
Mg ×1 at 0.8498 0.2615 0.7466; neighbours 6 O at 1.99–2.22 Å
V ×1 at 0.9953 0.9857 0.4869; neighbours 6 O at 1.87–2.21 Å
V ×1 at 0.5422 0.4983 0.4851; neighbours 6 O at 2.05–2.63 Å
V ×1 at 0.9927 0.9840 0.0126; neighbours 6 O at 1.95–2.11 Å
V ×1 at 0.5711 0.5048 0.0146; neighbours 5 O at 1.89–2.09 Å
O ×1 at 0.8146 0.7079 0.4287; neighbours 2 V at 2.06–2.09 Å, 3 Sm at 2.29–3.21 Å
O ×1 at 0.1523 0.3006 0.5615; neighbours 2 V at 2.21–2.63 Å, 1 Mg at 2.22 Å, 3 Sm at 2.31–2.56 Å
O ×1 at 0.6745 0.1609 0.5347; neighbours 1 Mg at 2.02 Å, 2 V at 2.04–2.09 Å, 2 Sm at 2.34–2.54 Å
O ×1 at 0.3118 0.8039 0.4876; neighbours 2 V at 2.00–2.13 Å, 4 Sm at 2.50–3.09 Å
O ×1 at 0.6684 0.1649 0.9666; neighbours 1 Mg at 2.04 Å, 2 V at 2.07 Å, 2 Sm at 2.34–2.51 Å
O ×1 at 0.3231 0.7901 0.0141; neighbours 2 V at 2.09 Å, 4 Sm at 2.50–3.05 Å
O ×1 at 0.8150 0.6946 0.0627; neighbours 2 V at 1.89–2.08 Å, 3 Sm at 2.34–3.04 Å
O ×1 at 0.1360 0.2898 0.9319; neighbours 1 V at 2.11 Å, 1 Mg at 2.18 Å, 3 Sm at 2.23–2.72 Å
O ×1 at 0.9870 0.0944 0.2532; neighbours 2 V at 1.87–1.95 Å, 3 Sm at 2.31–3.22 Å
O ×1 at 0.9960 0.9429 0.7479; neighbours 1 Mg at 1.99 Å, 2 V at 1.99–2.03 Å, 3 Sm at 2.18–3.30 Å
O ×1 at 0.5786 0.5246 0.7566; neighbours 2 V at 1.96–2.08 Å, 1 Mg at 2.09 Å, 3 Sm at 2.36–3.13 Å
O ×1 at 0.4642 0.3883 0.2399; neighbours 2 V at 1.94–2.05 Å, 2 Sm at 2.29–2.43 Å
Volume 251.2 Å³ per formula unit, formation energy -1413 kcal/mol

---

MgSm4V4O12
Space group P1 (No. 1), 21 atoms in the conventional cell
Cell: a = 5.419 Å, b = 5.961 Å, c = 7.764 Å, α = 88.73 °, β = 88.70 °, γ = 86.92 °
Sm ×1 at 0.0078 0.5842 0.7579; neighbours 8 O at 2.31–2.82 Å
Sm ×1 at 0.9464 0.3757 0.2082; neighbours 9 O at 2.28–3.22 Å
Sm ×1 at 0.5661 0.9228 0.2441; neighbours 9 O at 2.28–3.14 Å
Sm ×1 at 0.4799 0.0788 0.7633; neighbours 8 O at 2.25–2.85 Å
Mg ×1 at 0.1294 0.7315 0.3534; neighbours 4 O at 1.85–1.93 Å
V ×1 at 0.0144 0.0682 0.5296; neighbours 5 O at 1.85–2.21 Å
V ×1 at 0.5107 0.4900 0.5035; neighbours 6 O at 2.07–2.29 Å
V ×1 at 0.0063 0.9924 0.9935; neighbours 6 O at 2.03–2.18 Å
V ×1 at 0.4864 0.5063 0.9936; neighbours 6 O at 1.95–2.17 Å
O ×1 at 0.7024 0.1855 0.4384; neighbours 2 V at 1.94–2.11 Å, 3 Sm at 2.36–2.85 Å
O ×1 at 0.2894 0.8186 0.5588; neighbours 1 Mg at 1.93 Å, 2 V at 2.06–2.29 Å, 3 Sm at 2.52–2.91 Å
O ×1 at 0.1986 0.3147 0.5677; neighbours 2 V at 1.85–2.08 Å, 3 Sm at 2.38–3.14 Å
O ×1 at 0.8118 0.6706 0.4279; neighbours 1 Mg at 1.85 Å, 1 V at 2.07 Å, 3 Sm at 2.42–2.82 Å
O ×1 at 0.1835 0.3082 0.9462; neighbours 2 V at 2.12–2.18 Å, 3 Sm at 2.35–2.49 Å
O ×1 at 0.8103 0.6898 0.0491; neighbours 2 V at 2.17 Å, 3 Sm at 2.32–2.56 Å
O ×1 at 0.6726 0.1942 0.0492; neighbours 2 V at 2.11–2.16 Å, 3 Sm at 2.28–2.60 Å
O ×1 at 0.3184 0.7953 0.9402; neighbours 2 V at 1.95–2.05 Å, 3 Sm at 2.35–2.88 Å
O ×1 at 0.1279 0.0264 0.2566; neighbours 1 Mg at 1.90 Å, 2 V at 2.18–2.21 Å, 3 Sm at 2.28–3.14 Å
O ×1 at 0.8822 0.9674 0.7503; neighbours 2 V at 1.94–2.03 Å, 2 Sm at 2.25–2.35 Å
O ×1 at 0.6133 0.4561 0.7579; neighbours 2 V at 1.96–2.07 Å, 2 Sm at 2.31–2.40 Å
O ×1 at 0.3731 0.5421 0.2438; neighbours 1 Mg at 1.89 Å, 2 V at 2.04–2.18 Å, 3 Sm at 2.55–3.22 Å
Volume 250.3 Å³ per formula unit, formation energy -1437 kcal/mol

---

MgSn2O4
Space group P1 (No. 1), 42 atoms in the conventional cell
Cell: a = 6.223 Å, b = 6.361 Å, c = 15.541 Å, α = 88.48 °, β = 86.04 °, γ = 64.88 °
Mg ×1 at 0.8780 0.2731 0.9699; neighbours 5 O at 2.07–2.29 Å
Mg ×1 at 0.4651 0.0339 0.6023; neighbours 5 O at 2.02–2.28 Å
Mg ×1 at 0.1325 0.6814 0.6690; neighbours 6 O at 2.01–2.31 Å
Mg ×1 at 0.2012 0.6242 0.2809; neighbours 4 O at 2.01–2.17 Å
Mg ×1 at 0.5191 0.0016 0.9976; neighbours 6 O at 2.04–2.24 Å
Mg ×1 at 0.4534 0.0453 0.3871; neighbours 4 O at 1.96–2.23 Å
Sn ×1 at 0.3438 0.3223 0.8276; neighbours 6 O at 2.05–2.18 Å
Sn ×1 at 0.8341 0.7850 0.8517; neighbours 5 O at 2.04–2.29 Å
Sn ×1 at 0.9369 0.0242 0.4984; neighbours 6 O at 2.14–2.81 Å
Sn ×1 at 0.3706 0.8285 0.8170; neighbours 5 O at 2.09–2.27 Å
Sn ×1 at 0.4587 0.5239 0.5052; neighbours 6 O at 2.03–2.24 Å
Sn ×1 at 0.8139 0.3460 0.3381; neighbours 5 O at 2.08–2.72 Å
Sn ×1 at 0.8686 0.2886 0.7114; neighbours 4 O at 2.18–2.48 Å
Sn ×1 at 0.7056 0.6530 0.1515; neighbours 5 O at 2.07–2.83 Å
Sn ×1 at 0.9693 0.5443 0.4988; neighbours 6 O at 2.05–2.17 Å
Sn ×1 at 0.2029 0.1401 0.1721; neighbours 6 O at 2.00–2.12 Å
Sn ×1 at 0.7019 0.1348 0.1625; neighbours 6 O at 2.00–2.19 Å
Sn ×1 at 0.1426 0.6791 0.0429; neighbours 5 O at 2.09–2.85 Å
O ×1 at 0.7673 0.6358 0.9617; neighbours 2 Sn at 2.04–2.85 Å, 2 Mg at 2.11–2.24 Å
O ×1 at 0.3852 0.0879 0.7316; neighbours 1 Mg at 2.04 Å, 2 Sn at 2.06–2.12 Å
O ×1 at 0.2179 0.1327 0.9104; neighbours 2 Mg at 2.07–2.24 Å, 2 Sn at 2.07–2.27 Å
O ×1 at 0.6523 0.1541 0.8909; neighbours 2 Sn at 2.06–2.21 Å, 2 Mg at 2.19–2.29 Å
O ×1 at 0.2324 0.4189 0.5842; neighbours 2 Mg at 2.01–2.28 Å, 2 Sn at 2.05–2.11 Å
O ×1 at 0.0142 0.4995 0.7729; neighbours 3 Sn at 2.06–2.18 Å, 1 Mg at 2.22 Å
O ×1 at 0.2234 0.6074 0.4113; neighbours 1 Mg at 2.04 Å, 3 Sn at 2.04–2.81 Å
O ×1 at 0.4672 0.5124 0.7465; neighbours 3 Sn at 2.05–2.32 Å, 1 Mg at 2.31 Å
O ×1 at 0.2083 0.6449 0.9010; neighbours 4 Sn at 2.18–2.29 Å
O ×1 at 0.8261 0.8073 0.5944; neighbours 2 Mg at 2.09–2.14 Å, 2 Sn at 2.12–2.27 Å
O ×1 at 0.3192 0.8117 0.5812; neighbours 2 Mg at 2.02–2.11 Å, 2 Sn at 2.03–2.60 Å
O ×1 at 0.0362 0.9118 0.7704; neighbours 1 Mg at 2.06 Å, 3 Sn at 2.09–2.36 Å
O ×1 at 0.0106 0.9721 0.2312; neighbours 3 Sn at 2.07–2.72 Å, 1 Mg at 2.17 Å
O ×1 at 0.5633 0.1636 0.4820; neighbours 2 Mg at 1.96–2.18 Å, 2 Sn at 2.13 Å
O ×1 at 0.1075 0.2526 0.4196; neighbours 1 Mg at 2.03 Å, 3 Sn at 2.08–2.40 Å
O ×1 at 0.8951 0.3164 0.1048; neighbours 3 Sn at 2.08–2.13 Å, 1 Mg at 2.14 Å
O ×1 at 0.7831 0.3721 0.5573; neighbours 4 Sn at 2.05–2.48 Å
O ×1 at 0.5309 0.4814 0.2203; neighbours 1 Mg at 2.03 Å, 3 Sn at 2.07–2.50 Å
O ×1 at 0.0204 0.4430 0.2489; neighbours 1 Mg at 2.01 Å, 3 Sn at 2.08–2.45 Å
O ×1 at 0.6673 0.6754 0.4228; neighbours 3 Sn at 2.13–2.30 Å, 1 Mg at 2.23 Å
O ×1 at 0.3503 0.8613 0.0851; neighbours 1 Mg at 2.07 Å, 3 Sn at 2.09–2.34 Å
O ×1 at 0.8457 0.9978 0.0367; neighbours 2 Mg at 2.09–2.15 Å, 2 Sn at 2.09–2.14 Å
O ×1 at 0.4736 0.0533 0.2565; neighbours 1 Mg at 2.02 Å, 3 Sn at 2.08–2.83 Å
O ×1 at 0.4124 0.2405 0.0947; neighbours 3 Sn at 2.00–2.71 Å, 1 Mg at 2.04 Å
Volume 92.6 Å³ per formula unit, formation energy -307 kcal/mol

---

MgSnO2
Space group P1 (No. 1), 16 atoms in the conventional cell
Cell: a = 3.272 Å, b = 8.501 Å, c = 8.769 Å, α = 75.99 °, β = 83.51 °, γ = 88.27 °
Mg ×1 at 0.8428 0.0253 0.8511; neighbours 4 O at 1.96–2.08 Å
Mg ×1 at 0.2821 0.9473 0.1676; neighbours 4 O at 1.92–2.01 Å
Mg ×1 at 0.3198 0.6838 0.9160; neighbours 4 O at 1.99–2.05 Å
Mg ×1 at 0.7574 0.2832 0.0567; neighbours 5 O at 2.01–2.25 Å
Sn ×1 at 0.9854 0.1746 0.4278; neighbours 3 O at 2.02–2.16 Å
Sn ×1 at 0.3500 0.4160 0.6840; neighbours 3 O at 2.07–2.13 Å
Sn ×1 at 0.7414 0.5780 0.2237; neighbours 3 O at 2.10–2.17 Å
Sn ×1 at 0.8355 0.8164 0.5509; neighbours 3 O at 2.09–2.83 Å
O ×1 at 0.3918 0.8519 0.3924; neighbours 1 Mg at 2.01 Å, 2 Sn at 2.09–2.14 Å
O ×1 at 0.2076 0.2721 0.2005; neighbours 1 Sn at 2.02 Å, 2 Mg at 2.03–2.07 Å
O ×1 at 0.8049 0.5416 0.9859; neighbours 3 Mg at 2.03–2.14 Å, 1 Sn at 2.17 Å
O ×1 at 0.4289 0.2847 0.5125; neighbours 3 Sn at 2.05–2.16 Å
O ×1 at 0.7996 0.0440 0.0712; neighbours 4 Mg at 1.92–2.01 Å
O ×1 at 0.8251 0.2775 0.8000; neighbours 2 Mg at 2.08–2.25 Å, 2 Sn at 2.12 Å
O ×1 at 0.3642 0.9160 0.8028; neighbours 3 Mg at 1.97 Å, 1 Sn at 2.83 Å
O ×1 at 0.2559 0.7271 0.1312; neighbours 2 Mg at 1.98–2.00 Å, 2 Sn at 2.10 Å
Volume 58.8 Å³ per formula unit, formation energy -187 kcal/mol

---

Mg2Sn9O13
Space group Cm (No. 8), 48 atoms in the conventional cell
Cell: a = 15.600 Å, b = 3.143 Å, c = 15.898 Å, β = 116.11 °
Mg ×2 at 0.0723 0.5000 0.7617; neighbours 6 O at 1.99–2.16 Å
Mg ×2 at 0.9171 0.5000 0.2276; neighbours 6 O at 2.08–2.15 Å
Sn ×2 at 0.9982 0.5000 0.4977; neighbours 6 O at 2.03–2.07 Å
Sn ×2 at 0.2927 0.0000 0.9301; neighbours 3 O at 2.15–2.67 Å
Sn ×2 at 0.6829 0.0000 0.0646; neighbours 5 O at 2.20–2.61 Å
Sn ×2 at 0.1979 0.0000 0.6787; neighbours 4 O at 2.05–2.84 Å
Sn ×2 at 0.7984 0.0000 0.3166; neighbours 4 O at 2.04–2.65 Å
Sn ×2 at 0.9795 0.0000 0.8725; neighbours 6 O at 2.03–2.14 Å
Sn ×2 at 0.0274 0.0000 0.1346; neighbours 6 O at 2.01–2.11 Å
Sn ×2 at 0.8488 0.0000 0.6043; neighbours 2 O at 2.08–2.15 Å
Sn ×2 at 0.1448 0.0000 0.3900; neighbours 2 O at 2.08–2.16 Å
O ×2 at 0.5420 0.5000 0.0148; neighbours 4 Sn at 2.01–2.53 Å
O ×2 at 0.9686 0.0000 0.7333; neighbours 2 Sn at 2.08–2.14 Å, 2 Mg at 2.16 Å
O ×2 at 0.0217 0.0000 0.2633; neighbours 2 Sn at 2.08 Å, 2 Mg at 2.15 Å
O ×2 at 0.0685 0.5000 0.8853; neighbours 1 Mg at 1.99 Å, 3 Sn at 2.05–2.61 Å
O ×2 at 0.9337 0.5000 0.1037; neighbours 3 Sn at 2.05–2.67 Å, 1 Mg at 2.10 Å
O ×2 at 0.3847 0.0000 0.8580; neighbours 3 Sn at 2.10–2.20 Å
O ×2 at 0.6276 0.0000 0.1704; neighbours 4 Sn at 2.11–2.65 Å
O ×2 at 0.1721 0.0000 0.7947; neighbours 2 Sn at 2.05–2.15 Å, 2 Mg at 2.11 Å
O ×2 at 0.8213 0.0000 0.1999; neighbours 2 Sn at 2.04–2.28 Å, 2 Mg at 2.08 Å
O ×2 at 0.0903 0.5000 0.6380; neighbours 3 Sn at 2.05–2.18 Å, 1 Mg at 2.10 Å
O ×2 at 0.9090 0.5000 0.3586; neighbours 3 Sn at 2.03–2.21 Å, 1 Mg at 2.14 Å
O ×2 at 0.9243 0.0000 0.5189; neighbours 3 Sn at 2.06–2.15 Å
O ×2 at 0.0768 0.0000 0.4829; neighbours 4 Sn at 2.07–2.84 Å
Volume 350.0 Å³ per formula unit, formation energy -976 kcal/mol